# Mixtures of solids and their lowest-energy products at 0 K (calculated)

CdI2 + HoI3: no products of lower energy found

GaBr3 + DyBr3: no products of lower energy found

H2O + MgO -> MgH2O2
Formation energies (kcal/mol): H2O -77.2; MgO -144.3; MgH2O2 -227.8.
ΔE = 1×(-227.8) − 1×(-77.2) − 1×(-144.3) ≈ -6 ± 4 kcal/mol

LaN + Tb -> La + TbN
Formation energies (kcal/mol): LaN -65; Tb 0; La 0; TbN -84.
ΔE = 1×(0) + 1×(-84) − 1×(-65) − 1×(0) = -19 ± 6 kcal/mol

AlF3 + Ni: no products of lower energy found

3 MnF4 + 4 Ho -> 3 Mn + 4 HoF3
Formation energies (kcal/mol): MnF4 -265; Ho 0; Mn 0; HoF3 -407.
ΔE = 3×(0) + 4×(-407) − 3×(-265) − 4×(0) = -833 ± 9 kcal/mol

AgCl + Pd: no products of lower energy found

15 CsI + 12 BI3 -> 13 CsI3 + 2 CsB6I6
Formation energies (kcal/mol): CsI -83.22; BI3 -9.55; CsI3 -87.00; CsB6I6 -153.43.
ΔE = 13×(-87.00) + 2×(-153.43) − 15×(-83.22) − 12×(-9.55) ≈ -75 ± 7 kcal/mol

ZrCl4 + DyCl3: no products of lower energy found

LaCl3 + Ga: no products of lower energy found

CdI2 + Bi: no products of lower energy found
BeCl2 + ZnCl2: no products of lower energy found
Ga2Se3 + 2 Gd = 2 Ga + Gd2Se3   -164 ± 6 kcal/mol
ScN + Tb: no products of lower energy found

# Reactions of solids, 0 K

3 CdI2 + Ga2Se3 → 3 CdSe + 2 GaI3   89 ± 40 kJ/mol
3 ZnCl2 + Al2Se3 → 3 ZnSe + 2 AlCl3   -187 ± 40 kJ/mol
4 LuI3 + 3 ZrF4 → 4 LuF3 + 3 ZrI4   -241 ± 20 kJ/mol